Relaxed crystal structure (calculated, machine-learned potential, ±0.03 eV/atom)

### Li3Fe2VO6
Space group Cmc2_1 (No. 36), 48 atoms in the conventional cell
Cell: a = 8.895 Å, b = 5.133 Å, c = 10.138 Å
Li ×4 at 0.5000 0.4953 0.2154; neighbours 4 O at 1.85–2.01 Å
Li ×8 at 0.1689 0.4994 0.7155; neighbours 4 O at 1.85–2.01 Å
V ×4 at 0.5000 0.8325 0.9979; neighbours 6 O at 1.97–2.06 Å
Fe ×8 at 0.1668 0.8325 0.9927; neighbours 6 O at 1.97–2.10 Å
O ×4 at 0.0000 0.3377 0.6120; neighbours 3 Li at 2.01 Å, 1 V at 2.05 Å, 2 Fe at 2.10 Å
O ×8 at 0.1652 0.4974 0.8983; neighbours 1 Li at 1.85 Å, 2 Fe at 1.97 Å, 1 V at 1.97 Å
O ×4 at 0.5000 0.5028 0.8984; neighbours 1 Li at 1.85 Å, 2 Fe at 1.97 Å, 1 V at 1.97 Å
O ×8 at 0.1661 0.8335 0.6123; neighbours 3 Li at 1.99–2.01 Å, 1 V at 2.06 Å, 2 Fe at 2.10 Å
Volume 115.7 Å³ per formula unit, formation energy -2.113 eV/atom